# Relaxed crystal structures (computed, ±1.2 kcal/mol per atom)

### CeYCo4
Space group F-43m (No. 216), 24 atoms in the conventional cell
Cell: a = 7.155 Å
Ce ×4 at 0.2500 0.2500 0.2500; neighbours 12 Co at 2.97 Å, 4 Y at 3.10 Å, 12 Ce at 5.06 Å
Y ×4 at 0.0000 0.5000 0.0000; neighbours 12 Co at 2.97 Å, 4 Ce at 3.10 Å
Co ×16 at 0.8748 0.6252 0.6252; neighbours 6 Co at 2.53 Å, 3 Y at 2.97 Å, 3 Ce at 2.97 Å
Volume 91.6 Å³ per formula unit, formation energy −27 kcal/mol
Same arrangement of atoms: MgLaNi4

### BaNiC4Br
Space group P4/mmm (No. 123), 7 atoms in the conventional cell
Cell: a = 4.978 Å, c = 4.949 Å
Ba ×1 at 0.0000 0.0000 0.5000; neighbours 4 Br at 3.52 Å, 16 C at 3.56 Å
Ni ×1 at 0.5000 0.5000 0.0000; neighbours 4 C at 1.87 Å, 2 Br at 2.47 Å
C ×4 at 0.8757 0.5000 0.0000; neighbours 1 C at 1.24 Å, 1 Ni at 1.87 Å, 4 Ba at 3.56 Å
Br ×1 at 0.5000 0.5000 0.5000; neighbours 2 Ni at 2.47 Å, 4 Ba at 3.52 Å
Volume 122.6 Å³ per formula unit, formation energy 12 kcal/mol

### Tl3Ge
Space group Pm-3m (No. 221), 4 atoms in the conventional cell
Cell: a = 4.679 Å
Tl ×3 at 0.5000 0.0000 0.0000; neighbours 4 Ge at 3.31 Å, 8 Tl at 3.31 Å
Ge ×1 at 0.5000 0.5000 0.5000; neighbours 12 Tl at 3.31 Å
Volume 102.4 Å³ per formula unit, formation energy 19 kcal/mol
Same arrangement of atoms: NaHg3, BeCr3, LiPd3, TiTl3

### SiO2
Space group Cccm (No. 66), 60 atoms in the conventional cell
Cell: a = 10.234 Å, b = 11.996 Å, c = 10.038 Å
Si ×16 at 0.6063 0.2860 0.8490; neighbours 4 O at 1.60 Å
Si ×4 at 0.5000 0.5000 0.7500; neighbours 4 O at 1.61 Å
O ×16 at 0.5906 0.4201 0.8405; neighbours 2 Si at 1.61 Å
O ×8 at 0.5820 0.2458 0.0000; neighbours 2 Si at 1.61 Å
O ×8 at 0.5000 0.2308 0.7500; neighbours 2 Si at 1.61 Å
O ×8 at 0.2500 0.7500 0.8020; neighbours 2 Si at 1.60 Å
Volume 61.6 Å³ per formula unit, formation energy −216 kcal/mol

### K5NaCe2S6O24
Space group C2/m (No. 12), 76 atoms in the conventional cell
Cell: a = 9.137 Å, b = 16.232 Å, c = 7.659 Å, β = 110.66 °
K ×8 at 0.2764 0.6565 0.8814; neighbours 9 O at 2.68–3.10 Å
K ×2 at 0.0000 0.5000 0.5000; neighbours 8 O at 2.73–2.99 Å
Na ×2 at 0.0000 0.5000 0.0000; neighbours 6 O at 2.31–2.41 Å
Ce ×4 at 0.5000 0.6422 0.5000; neighbours 10 O at 2.48–2.68 Å
S ×4 at 0.0965 0.0000 0.8091; neighbours 4 O at 1.45–1.49 Å
S ×8 at 0.1258 0.6648 0.3168; neighbours 4 O at 1.46–1.48 Å
O ×8 at 0.9829 0.5999 0.7793; neighbours 1 S at 1.46 Å, 1 Na at 2.31 Å, 2 K at 2.68–2.73 Å
O ×8 at 0.5007 0.5750 0.7955; neighbours 1 S at 1.48 Å, 1 Ce at 2.51 Å, 2 K at 2.71–2.91 Å
O ×8 at 0.4637 0.7586 0.6901; neighbours 1 S at 1.48 Å, 1 Ce at 2.48 Å, 2 K at 3.04–3.10 Å
O ×8 at 0.7555 0.6803 0.7708; neighbours 1 S at 1.48 Å, 1 Ce at 2.59 Å, 2 K at 2.77–2.81 Å
O ×8 at 0.2853 0.8597 0.4884; neighbours 1 S at 1.48 Å, 1 Ce at 2.64 Å, 2 K at 2.70–2.99 Å
O ×4 at 0.2685 0.5000 0.0193; neighbours 1 S at 1.45 Å, 1 Na at 2.41 Å, 2 K at 2.76 Å
O ×4 at 0.8575 0.0000 0.3594; neighbours 1 S at 1.49 Å, 2 Ce at 2.68 Å
Volume 531.4 Å³ per formula unit, formation energy −2021 kcal/mol

### Tc3Sn
Space group Fm-3m (No. 225), 16 atoms in the conventional cell
Cell: a = 6.283 Å
Tc ×8 at 0.7500 0.7500 0.2500; neighbours 4 Sn at 2.72 Å, 10 Tc at 2.72–3.14 Å
Tc ×4 at 0.5000 0.0000 0.0000; neighbours 8 Tc at 2.72 Å, 6 Sn at 3.14 Å
Sn ×4 at 0.0000 0.0000 0.0000; neighbours 14 Tc at 2.72–3.14 Å
Volume 62.0 Å³ per formula unit, formation energy 12 kcal/mol
Same arrangement of atoms: Ti3Si, Na3Ag, Yb3Re, NaNb3

### C3N2
Space group Pm-3m (No. 221), 20 atoms in the conventional cell
Cell: a = 5.058 Å
C ×12 at 0.0000 0.6558 0.3442; neighbours 2 N at 1.43 Å, 2 C at 1.58 Å
N ×8 at 0.7565 0.7565 0.2435; neighbours 3 C at 1.43 Å
Volume 32.3 Å³ per formula unit, formation energy 48 kcal/mol

### Lu6Ni2Ga
Space group Immm (No. 71), 36 atoms in the conventional cell
Cell: a = 9.078 Å, b = 9.227 Å, c = 9.704 Å
Lu ×8 at 0.5000 0.6968 0.2383; neighbours 2 Ni at 2.70–3.11 Å, 2 Ga at 2.94–3.12 Å, 12 Lu at 3.37–4.65 Å
Lu ×8 at 0.7814 0.6823 0.0000; neighbours 3 Ni at 2.85–2.98 Å, 2 Ga at 3.06–3.54 Å, 10 Lu at 3.36–3.97 Å
Lu ×8 at 0.8038 0.5000 0.3255; neighbours 3 Ni at 2.67–2.83 Å, 1 Ga at 3.24 Å, 10 Lu at 3.37–3.58 Å
Ga ×2 at 0.0000 0.0000 0.0000; neighbours 12 Lu at 3.12–3.54 Å
Ga ×2 at 0.0000 0.0000 0.5000; neighbours 8 Lu at 2.94–3.06 Å
Ni ×4 at 0.5000 0.8485 0.0000; neighbours 8 Lu at 2.70–2.98 Å, 1 Ni at 2.80 Å
Ni ×4 at 0.5000 0.0000 0.6210; neighbours 1 Ni at 2.35 Å, 8 Lu at 2.67–3.11 Å
Volume 203.2 Å³ per formula unit, formation energy −82 kcal/mol